Relaxed crystal structure (computed, from a machine-learned potential, ±0.7 kcal/mol per atom)

RbNdSe2
Space group R-3m (No. 166), 12 atoms in the conventional cell
Cell: a = 4.313 Å, c = 23.569 Å
Rb ×3 at 0.0000 0.0000 0.0000
Nd ×3 at 0.3333 0.6667 0.1667
Se ×6 at 0.6667 0.3333 0.0994
Volume 126.6 Å³ per formula unit, formation energy −185 kcal/mol
Same arrangement of atoms: KCrO2, MgSiN2, Sr2NBr, Ba2NBr